## Lowest-energy products of mixtures of solids, 0 K (computed)

AgCl + PrCl3: no products of lower energy found

CoCl2 + ReCl4: no products of lower energy found


CCl4 + NdCl3: no products of lower energy found
CeCl3 + BaCl2: no products of lower energy found


## RbCl with chlorides of the lanthanides (±7 kJ/mol)

- Eu: reaction EuCl3 + 3 RbCl ⟶ Rb3EuCl6, energy per formula unit of product -49 kJ/mol
- Gd: reaction GdCl3 + 3 RbCl ⟶ Rb3GdCl6, energy per formula unit of product 38 kJ/mol
- Tb: reaction TbCl3 + 3 RbCl ⟶ Rb3TbCl6, energy per formula unit of product -62 kJ/mol
- Dy: reaction DyCl3 + 3 RbCl ⟶ Rb3DyCl6, energy per formula unit of product -71 kJ/mol
- Ho: reaction HoCl3 + 3 RbCl ⟶ Rb3HoCl6, energy per formula unit of product -120 kJ/mol
- Er: reaction ErCl3 + 3 RbCl ⟶ Rb3ErCl6, energy per formula unit of product -121 kJ/mol
- Tm: reaction TmCl3 + 3 RbCl ⟶ Rb3TmCl6, energy per formula unit of product -82 kJ/mol
- Lu: reaction LuCl3 + 3 RbCl ⟶ Rb3LuCl6, energy per formula unit of product -125 kJ/mol


## Lowest-energy products of mixtures of solids, 0 K

WCl6 + TaCl5: no products of lower energy found
FeCl3 + SiCl4: no products of lower energy found


## ACl, A = Li, K and Cs, space group Fm-3m (No. 225) (±3 kJ/mol per atom)

| compound | a (Å) | A–Cl distance (Å) | formation energy from the elements (kJ/mol) |
| --- | --- | --- | --- |
| LiCl | 5.064 | 2.53 | -410 |
| KCl | 6.225 | 3.11 | -437 |
| CsCl | 6.895 | 3.45 | -441 |


## GaCl3 with chlorides of the alkali metals (±4 kJ/mol)

element,reaction,energy per formula unit of product (kJ/mol),change in volume (%)
Li,LiCl + GaCl3 -> LiGaCl4,-27,-4.5
Na,NaCl + GaCl3 -> NaGaCl4,-40,-4.3
K,KCl + GaCl3 -> KGaCl4,-71,-4.0
Rb,RbCl + GaCl3 -> RbGaCl4,-80,-3.3
Cs,CsCl + GaCl3 -> CsGaCl4,-96,3.7